# Relaxed crystal structure (calculated, ±3 kJ/mol per atom)

NaZn2P3O19
Space group P-1 (No. 2), 50 atoms in the conventional cell
Cell: a = 8.700 Å, b = 9.051 Å, c = 10.782 Å, α = 98.65 °, β = 105.10 °, γ = 103.01 °
Na ×2 at 0.6869 0.1470 0.8720; neighbours 5 O at 2.35–2.61 Å
Zn ×1 at 0.0000 0.0000 0.0000; neighbours 4 O at 1.90–2.23 Å
Zn ×1 at 0.5000 0.5000 0.5000; neighbours 4 O at 1.98–2.06 Å
Zn ×2 at 0.2306 0.4676 0.9410; neighbours 4 O at 1.89–1.97 Å
P ×2 at 0.9875 0.6976 0.9051; neighbours 4 O at 1.48–1.60 Å
P ×2 at 0.6869 0.7460 0.7641; neighbours 4 O at 1.48–1.60 Å
P ×2 at 0.5043 0.4551 0.7931; neighbours 4 O at 1.50–1.64 Å
O ×2 at 0.1038 0.8601 0.9273; neighbours 1 P at 1.53 Å, 1 Zn at 1.90 Å, 1 Na at 2.46 Å
O ×2 at 0.0658 0.5719 0.8776; neighbours 1 P at 1.48 Å, 1 Zn at 1.93 Å
O ×2 at 0.0842 0.2957 0.9803; neighbours 1 P at 1.52 Å, 1 Zn at 1.95 Å
O ×2 at 0.8383 0.6710 0.7729; neighbours 2 P at 1.60 Å
O ×2 at 0.7550 0.9096 0.8449; neighbours 1 P at 1.50 Å, 1 Zn at 2.23 Å, 1 Na at 2.35 Å
O ×2 at 0.5936 0.7186 0.6226; neighbours 1 P at 1.48 Å, 1 Zn at 2.06 Å
O ×2 at 0.5796 0.6454 0.8371; neighbours 2 P at 1.59–1.64 Å
O ×2 at 0.6255 0.3943 0.8892; neighbours 1 P at 1.53 Å, 1 Zn at 1.97 Å, 1 Na at 2.41 Å
O ×2 at 0.3362 0.4244 0.8124; neighbours 1 P at 1.50 Å, 1 Zn at 1.89 Å
O ×2 at 0.5029 0.4045 0.6541; neighbours 1 P at 1.50 Å, 1 Zn at 1.98 Å
O ×2 at 0.2887 0.1105 0.8509; neighbours 1 O at 1.20 Å
O ×2 at 0.2239 0.4977 0.4803; neighbours 1 O at 1.28 Å
O ×2 at 0.2819 0.7695 0.7197; neighbours 1 O at 1.21 Å
O ×2 at 0.6534 0.0912 0.6202; neighbours 1 O at 1.21 Å, 1 Na at 2.61 Å
O ×2 at 0.4081 0.0743 0.9085; neighbours 1 O at 1.20 Å, 1 Na at 2.52 Å
O ×2 at 0.9676 0.4054 0.6152; neighbours 1 O at 1.25 Å
O ×2 at 0.8163 0.3971 0.5780; neighbours 2 O at 1.25–1.28 Å
O ×2 at 0.1556 0.7945 0.6601; neighbours 1 O at 1.21 Å
O ×2 at 0.2735 0.9643 0.4470; neighbours 1 O at 1.21 Å
Volume 389.4 Å³ per formula unit, formation energy -3466 kJ/mol